Relaxed crystal structure (calculated, ±3 kJ/mol per atom)

### SrI2O15
Space group P1 (No. 1), 36 atoms in the conventional cell
Cell: a = 6.094 Å, b = 9.344 Å, c = 11.331 Å, α = 91.68 °, β = 97.25 °, γ = 104.18 °
Sr ×1 at 0.6160 0.1130 0.2272
Sr ×1 at 0.9781 0.8849 0.7395
I ×1 at 0.2045 0.1351 0.4866
I ×1 at 0.3879 0.8611 0.4811
I ×1 at 0.4697 0.8637 0.9152
I ×1 at 0.0954 0.2216 0.9993
O ×1 at 0.3541 0.3295 0.5401
O ×1 at 0.2419 0.6670 0.4254
O ×1 at 0.3338 0.2008 0.3514
O ×1 at 0.2573 0.7898 0.6147
O ×1 at 0.0630 0.0987 0.6142
O ×1 at 0.5262 0.8984 0.3522
O ×1 at 0.9636 0.1737 0.3872
O ×1 at 0.6302 0.8237 0.5797
O ×1 at 0.9220 0.3772 0.6653
O ×1 at 0.7538 0.5993 0.4010
O ×1 at 0.1178 0.9285 0.4231
O ×1 at 0.4729 0.0664 0.5455
O ×1 at 0.4297 0.0156 0.8326
O ×1 at 0.3478 0.1855 0.0728
O ×1 at 0.5708 0.9131 0.0675
O ×1 at 0.9546 0.0655 0.9017
O ×1 at 0.1907 0.7454 0.8987
O ×1 at 0.1572 0.3843 0.9238
O ×1 at 0.6634 0.4159 0.8972
O ×1 at 0.2995 0.5066 0.2007
O ×1 at 0.7032 0.4928 0.9886
O ×1 at 0.3950 0.6186 0.1591
O ×1 at 0.6566 0.7721 0.8560
O ×1 at 0.9135 0.2331 0.1067
O ×1 at 0.7423 0.4647 0.3821
O ×1 at 0.9844 0.5127 0.6949
O ×1 at 0.8286 0.5838 0.6836
O ×1 at 0.7391 0.4201 0.2740
O ×1 at 0.9688 0.7568 0.1646
O ×1 at 0.0667 0.8812 0.1466
Volume 309.7 Å³ per formula unit, formation energy −428 kJ/mol